# Crystal structure (calculated, machine-learned potential, ±0.7 kcal/mol per atom)

AgRuO3
Space group Fd-3m (No. 227), 80 atoms in the conventional cell, origin choice 2
Cell: a = 10.034 Å
Ag ×16 at 0.0000 0.7500 0.7500; neighbours 6 O at 2.51 Å
Ru ×16 at 0.7500 0.2500 0.0000; neighbours 6 O at 1.92 Å
O ×48 at 0.4275 0.1250 0.1250; neighbours 2 Ru at 1.92 Å, 2 Ag at 2.51 Å
Volume 63.1 Å³ per formula unit, formation energy -70 kcal/mol
Same arrangement of atoms: NaTaO3, TlTaO3, AgSbO3